## Crystal structures (computed, from a machine-learned potential, ±5 kJ/mol per atom)

### NaSrFeBiO6
Space group F-43m (No. 216), 40 atoms in the conventional cell
Cell: a = 7.915 Å
Na ×4 at 0.5000 0.0000 0.5000; neighbours 12 O at 2.80 Å
Sr ×4 at 0.0000 0.0000 0.5000; neighbours 12 O at 2.80 Å
Fe ×4 at 0.7500 0.2500 0.7500; neighbours 6 O at 1.90 Å
Bi ×4 at 0.7500 0.2500 0.2500; neighbours 6 O at 2.05 Å
O ×24 at 0.5096 0.7500 0.2500; neighbours 1 Fe at 1.90 Å, 1 Bi at 2.05 Å, 2 Na at 2.80 Å, 2 Sr at 2.80 Å
Volume 124.0 Å³ per formula unit, formation energy -1557 kJ/mol

### FeBi6Nb3O18
Space group P1 (No. 1), 28 atoms in the conventional cell
Cell: a = 5.408 Å, b = 5.463 Å, c = 12.924 Å, α = 90.20 °, β = 101.73 °, γ = 90.25 °
Nb ×1 at 0.1613 0.3007 0.8248; neighbours 6 O at 1.83–2.26 Å
Nb ×1 at 0.6618 0.8028 0.8255; neighbours 6 O at 1.84–2.23 Å
Nb ×1 at 0.8382 0.8113 0.1787; neighbours 6 O at 1.82–2.34 Å
Fe ×1 at 0.3293 0.3082 0.1756; neighbours 6 O at 1.88–2.29 Å
Bi ×1 at 0.9933 0.2540 0.3981; neighbours 6 O at 2.16–2.66 Å
Bi ×1 at 0.5808 0.2407 0.5981; neighbours 6 O at 2.13–2.55 Å
Bi ×1 at 0.0370 0.7668 0.5930; neighbours 6 O at 2.20–2.80 Å
Bi ×1 at 0.4411 0.7151 0.3919; neighbours 6 O at 2.17–2.64 Å
Bi ×1 at 0.7368 0.2545 0.0143; neighbours 8 O at 2.24–2.79 Å
Bi ×1 at 0.2634 0.7510 0.0139; neighbours 8 O at 2.22–2.75 Å
O ×1 at 0.2435 0.5267 0.4990; neighbours 4 Bi at 2.17–2.55 Å
O ×1 at 0.7472 0.5242 0.4982; neighbours 4 Bi at 2.19–2.52 Å
O ×1 at 0.7693 0.0243 0.5006; neighbours 4 Bi at 2.13–2.63 Å
O ×1 at 0.2610 0.0235 0.5002; neighbours 4 Bi at 2.16–2.51 Å
O ×1 at 0.3222 0.3521 0.9989; neighbours 2 Bi at 2.22–2.28 Å, 1 Nb at 2.26 Å, 1 Fe at 2.29 Å
O ×1 at 0.6684 0.8476 0.9976; neighbours 2 Nb at 2.23–2.34 Å, 2 Bi at 2.25–2.30 Å
O ×1 at 0.3610 0.6229 0.8249; neighbours 2 Nb at 1.90–2.06 Å, 1 Bi at 2.69 Å
O ×1 at 0.5197 0.6363 0.1669; neighbours 1 Nb at 1.94 Å, 1 Fe at 2.08 Å, 1 Bi at 2.26 Å
O ×1 at 0.6396 0.1301 0.1666; neighbours 1 Fe at 1.97 Å, 1 Nb at 2.04 Å, 1 Bi at 2.24 Å
O ×1 at 0.4641 0.1246 0.8281; neighbours 2 Nb at 1.90–2.07 Å, 1 Bi at 2.65 Å
O ×1 at 0.3480 0.3400 0.3220; neighbours 1 Fe at 1.88 Å, 2 Bi at 2.25–2.37 Å
O ×1 at 0.0312 0.3021 0.6828; neighbours 1 Nb at 1.83 Å, 2 Bi at 2.48–2.80 Å
O ×1 at 0.6495 0.8309 0.6829; neighbours 1 Nb at 1.84 Å, 2 Bi at 2.49–2.62 Å
O ×1 at 0.9555 0.8009 0.3208; neighbours 1 Nb at 1.82 Å, 2 Bi at 2.64 Å
O ×1 at 0.0214 0.5440 0.1310; neighbours 1 Nb at 1.94 Å, 1 Fe at 2.10 Å, 2 Bi at 2.47–2.48 Å
O ×1 at 0.8980 0.5453 0.8637; neighbours 2 Nb at 1.90–2.09 Å, 2 Bi at 2.71–2.79 Å
O ×1 at 0.9647 0.0446 0.8678; neighbours 2 Nb at 1.90–2.08 Å, 2 Bi at 2.71–2.75 Å
O ×1 at 0.0928 0.0366 0.1343; neighbours 1 Fe at 1.96 Å, 1 Nb at 2.01 Å, 2 Bi at 2.51 Å
Volume 373.9 Å³ per formula unit, formation energy -5160 kJ/mol

### Nd6Fe13Bi
Space group I4/mcm (No. 140), 80 atoms in the conventional cell
Cell: a = 8.047 Å, c = 23.194 Å
Nd ×8 at 0.5000 0.5000 0.1054; neighbours 12 Fe at 3.01–3.24 Å, 1 Bi at 3.35 Å, 5 Nd at 3.55–4.89 Å
Nd ×16 at 0.6606 0.1606 0.3139; neighbours 4 Fe at 2.94–3.31 Å, 2 Bi at 3.37 Å, 10 Nd at 3.55–4.27 Å
Fe ×4 at 0.0000 0.5000 0.0000; neighbours 12 Fe at 2.41–2.56 Å
Fe ×16 at 0.7086 0.5670 0.0000; neighbours 11 Fe at 2.41–3.53 Å, 2 Nd at 3.01 Å
Fe ×16 at 0.6778 0.1778 0.4405; neighbours 9 Fe at 2.45–2.76 Å, 3 Nd at 2.94–3.15 Å
Fe ×16 at 0.8850 0.3850 0.4050; neighbours 7 Fe at 2.50–2.65 Å, 5 Nd at 3.09–3.31 Å
Bi ×4 at 0.0000 0.0000 0.2500; neighbours 10 Nd at 3.35 Å
Volume 375.5 Å³ per formula unit, formation energy -243 kJ/mol

### NdFe5Bi4O15
Space group P1 (No. 1), 25 atoms in the conventional cell
Cell: a = 3.732 Å, b = 4.741 Å, c = 18.610 Å, α = 89.99 °, β = 90.00 °, γ = 88.42 °
Nd ×1 at 0.9820 0.0150 0.1922; neighbours 8 O at 2.40–2.59 Å
Fe ×1 at 0.4758 0.4736 0.0955; neighbours 5 O at 1.83–2.05 Å
Fe ×1 at 0.4758 0.4734 0.2889; neighbours 5 O at 1.84–2.04 Å
Fe ×1 at 0.4763 0.4864 0.4933; neighbours 5 O at 1.82–2.01 Å
Fe ×1 at 0.4809 0.4803 0.6922; neighbours 5 O at 1.85–2.00 Å
Fe ×1 at 0.4767 0.4849 0.8907; neighbours 5 O at 1.83–2.01 Å
Bi ×1 at 0.9963 0.0710 0.9904; neighbours 5 O at 2.21–2.72 Å
Bi ×1 at 0.9974 0.0697 0.3940; neighbours 5 O at 2.21–2.70 Å
Bi ×1 at 0.0427 0.0472 0.5929; neighbours 6 O at 2.16–2.51 Å
Bi ×1 at 0.0549 0.0405 0.7912; neighbours 6 O at 2.15–2.58 Å
O ×1 at 0.9782 0.3353 0.0882; neighbours 2 Fe at 1.97–1.99 Å, 1 Bi at 2.21 Å, 1 Nd at 2.46 Å
O ×1 at 0.9783 0.3352 0.2961; neighbours 2 Fe at 1.97–1.99 Å, 1 Bi at 2.21 Å, 1 Nd at 2.46 Å
O ×1 at 0.9776 0.3423 0.4909; neighbours 2 Fe at 1.97–2.00 Å, 2 Bi at 2.22–2.37 Å
O ×1 at 0.9798 0.3417 0.6914; neighbours 2 Fe at 1.96–2.00 Å, 2 Bi at 2.31–2.35 Å
O ×1 at 0.9777 0.3430 0.8940; neighbours 2 Fe at 1.97–2.00 Å, 2 Bi at 2.21–2.40 Å
O ×1 at 0.4741 0.3382 0.1922; neighbours 2 Fe at 1.91 Å, 2 Nd at 2.40–2.42 Å
O ×1 at 0.4774 0.3325 0.3928; neighbours 2 Fe at 2.01–2.04 Å, 2 Bi at 2.21–2.28 Å
O ×1 at 0.4734 0.3416 0.5921; neighbours 2 Fe at 1.96 Å, 2 Bi at 2.16–2.51 Å
O ×1 at 0.4706 0.3443 0.7919; neighbours 2 Fe at 1.96 Å, 2 Bi at 2.15–2.58 Å
O ×1 at 0.4774 0.3321 0.9916; neighbours 2 Fe at 2.01–2.05 Å, 2 Bi at 2.21–2.27 Å
O ×1 at 0.4728 0.8575 0.1082; neighbours 1 Fe at 1.83 Å, 2 Nd at 2.51–2.59 Å
O ×1 at 0.4724 0.8575 0.2765; neighbours 1 Fe at 1.84 Å, 2 Nd at 2.51–2.59 Å
O ×1 at 0.4432 0.8699 0.4976; neighbours 1 Fe at 1.82 Å, 2 Bi at 2.45–2.70 Å
O ×1 at 0.4258 0.8690 0.6931; neighbours 1 Fe at 1.85 Å, 2 Bi at 2.42–2.48 Å
O ×1 at 0.4415 0.8694 0.8853; neighbours 1 Fe at 1.83 Å, 2 Bi at 2.40–2.72 Å
Volume 329.2 Å³ per formula unit, formation energy -4080 kJ/mol

### FeBiO3
Space group R3m (No. 160), 15 atoms in the conventional cell
Cell: a = 3.527 Å, c = 18.675 Å
Fe ×3 at 0.3333 0.6667 0.1284; neighbours 5 O at 1.93–2.04 Å
Bi ×3 at 0.0000 0.0000 0.9645; neighbours 6 O at 2.32–2.38 Å
O ×3 at 0.0000 0.0000 0.1235; neighbours 3 Fe at 2.04 Å
O ×3 at 0.6667 0.3333 0.8983; neighbours 1 Fe at 1.93 Å, 3 Bi at 2.38 Å
O ×3 at 0.3333 0.6667 0.0236; neighbours 1 Fe at 1.96 Å, 3 Bi at 2.32 Å
Volume 67.1 Å³ per formula unit, formation energy -626 kJ/mol

### FeBiO3
Space group P1 (No. 1), 10 atoms in the conventional cell
Cell: a = 5.268 Å, b = 5.682 Å, c = 5.909 Å, α = 69.47 °, β = 64.23 °, γ = 86.78 °
Fe ×1 at 0.1958 0.4810 0.0832; neighbours 5 O at 1.86–2.05 Å
Fe ×1 at 0.8694 0.6831 0.6180; neighbours 4 O at 1.90–2.03 Å
Bi ×1 at 0.5457 0.1639 0.6106; neighbours 3 O at 2.29–2.83 Å
Bi ×1 at 0.6405 0.9050 0.1129; neighbours 4 O at 2.31–2.73 Å
O ×1 at 0.9220 0.4669 0.4211; neighbours 2 Fe at 1.86–1.90 Å, 1 Bi at 2.29 Å
O ×1 at 0.5752 0.5758 0.9932; neighbours 2 Fe at 1.89–1.96 Å, 1 Bi at 2.31 Å
O ×1 at 0.1550 0.9753 0.3063; neighbours 1 O at 1.48 Å, 1 Fe at 2.03 Å, 1 Bi at 2.38 Å
O ×1 at 0.0813 0.1523 0.0971; neighbours 1 O at 1.48 Å, 1 Fe at 1.96 Å, 2 Bi at 2.73–2.83 Å
O ×1 at 0.1306 0.8265 0.8628; neighbours 1 O at 1.50 Å, 1 Fe at 2.05 Å, 2 Bi at 2.46–2.51 Å
O ×1 at 0.1855 0.6375 0.7266; neighbours 1 O at 1.50 Å, 2 Fe at 2.00 Å
Volume 74.1 Å³ per formula unit, formation energy -326 kJ/mol